## Relaxed crystal structures (calculated, machine-learned potential, ±5 kJ/mol per atom)

LiFeOF2
Space group P1 (No. 1), 40 atoms in the conventional cell
Cell: a = 5.181 Å, b = 8.759 Å, c = 9.605 Å, α = 89.90 °, β = 81.39 °, γ = 89.86 °
Li ×1 at 0.8009 0.5924 0.8023; neighbours 2 F at 1.87 Å, 2 O at 1.91–1.95 Å
Li ×1 at 0.1918 0.9092 0.6968; neighbours 2 F at 1.86–1.88 Å, 2 O at 1.87–1.96 Å
Li ×1 at 0.3005 0.4085 0.8035; neighbours 2 F at 1.86 Å, 2 O at 1.90–1.96 Å
Li ×1 at 0.6951 0.0855 0.6946; neighbours 3 F at 1.84–1.91 Å, 1 O at 1.97 Å
Li ×1 at 0.3210 0.9084 0.3170; neighbours 4 F at 1.85–1.88 Å
Li ×1 at 0.6764 0.5931 0.1896; neighbours 3 F at 1.88–1.90 Å, 1 O at 1.93 Å
Li ×1 at 0.8250 0.0863 0.3151; neighbours 4 F at 1.81–1.88 Å
Li ×1 at 0.1793 0.4094 0.1803; neighbours 4 F at 1.84–1.91 Å
Fe ×1 at 0.7623 0.2700 0.9847; neighbours 2 O at 1.83–1.98 Å, 4 F at 1.91–2.23 Å
Fe ×1 at 0.7579 0.9052 0.9832; neighbours 3 O at 1.82–1.96 Å, 3 F at 2.02–2.23 Å
Fe ×1 at 0.2591 0.0946 0.9805; neighbours 3 O at 1.83–1.94 Å, 3 F at 2.04–2.21 Å
Fe ×1 at 0.2620 0.7301 0.9851; neighbours 2 O at 1.83–1.97 Å, 4 F at 1.91–2.26 Å
Fe ×1 at 0.2560 0.2335 0.5071; neighbours 5 F at 1.89–2.09 Å, 1 O at 1.90 Å
Fe ×1 at 0.2600 0.6036 0.5195; neighbours 4 O at 1.82–2.01 Å, 2 F at 2.02–2.49 Å
Fe ×1 at 0.7334 0.4301 0.4978; neighbours 3 O at 1.90–1.96 Å, 3 F at 2.07–2.09 Å
Fe ×1 at 0.7341 0.7621 0.5092; neighbours 3 O at 1.86–2.06 Å, 3 F at 1.96–2.09 Å
O ×1 at 0.1203 0.9129 0.9032; neighbours 3 Fe at 1.92–1.97 Å, 1 Li at 1.96 Å
O ×1 at 0.6216 0.0876 0.9014; neighbours 3 Fe at 1.92–1.98 Å, 1 Li at 1.97 Å
O ×1 at 0.5994 0.7528 0.8999; neighbours 2 Fe at 1.82 Å, 1 Li at 1.91 Å
O ×1 at 0.0980 0.2466 0.8955; neighbours 2 Fe at 1.83 Å, 1 Li at 1.90 Å
O ×1 at 0.4052 0.7503 0.6171; neighbours 2 Fe at 1.82–1.86 Å, 1 Li at 1.87 Å
O ×1 at 0.3776 0.4061 0.5974; neighbours 3 Fe at 1.90–2.01 Å, 1 Li at 1.96 Å
O ×1 at 0.8944 0.5820 0.5983; neighbours 3 Fe at 1.91–2.03 Å, 1 Li at 1.95 Å
O ×1 at 0.6043 0.5889 0.3923; neighbours 3 Fe at 1.90–2.06 Å, 1 Li at 1.93 Å
F ×1 at 0.1204 0.5827 0.8719; neighbours 2 Li at 1.86–1.88 Å, 1 Fe at 1.91 Å
F ×1 at 0.6230 0.4150 0.8671; neighbours 2 Li at 1.86 Å, 1 Fe at 1.91 Å
F ×1 at 0.8778 0.9151 0.6260; neighbours 2 Li at 1.84–1.86 Å, 1 Fe at 1.97 Å
F ×1 at 0.8917 0.2502 0.6012; neighbours 1 Li at 1.91 Å, 2 Fe at 1.97–2.09 Å
F ×1 at 0.3685 0.0879 0.6312; neighbours 2 Li at 1.88 Å, 1 Fe at 1.89 Å
F ×1 at 0.6455 0.9152 0.3755; neighbours 2 Li at 1.81–1.85 Å, 1 Fe at 1.96 Å
F ×1 at 0.0990 0.3941 0.3810; neighbours 1 Li at 1.91 Å, 3 Fe at 2.08–2.49 Å
F ×1 at 0.1065 0.7501 0.3911; neighbours 1 Li at 1.85 Å, 2 Fe at 2.02–2.09 Å
F ×1 at 0.1481 0.0878 0.3782; neighbours 2 Li at 1.86 Å, 1 Fe at 1.92 Å
F ×1 at 0.6074 0.2469 0.3900; neighbours 1 Li at 1.88 Å, 2 Fe at 2.00–2.07 Å
F ×1 at 0.8998 0.7541 0.1126; neighbours 1 Li at 1.90 Å, 2 Fe at 2.02–2.09 Å
F ×1 at 0.8933 0.0853 0.1185; neighbours 1 Li at 1.87 Å, 3 Fe at 2.15–2.23 Å
F ×1 at 0.3465 0.5895 0.1280; neighbours 2 Li at 1.84–1.89 Å, 1 Fe at 1.94 Å
F ×1 at 0.3980 0.2475 0.1101; neighbours 1 Li at 1.87 Å, 2 Fe at 2.04–2.09 Å
F ×1 at 0.3927 0.9189 0.1192; neighbours 1 Li at 1.88 Å, 3 Fe at 2.14–2.26 Å
F ×1 at 0.8461 0.4104 0.1274; neighbours 2 Li at 1.87 Å, 1 Fe at 1.94 Å
Volume 53.9 Å³ per formula unit, formation energy -1192 kJ/mol

---

Sc2RuPd
Space group Fm-3m (No. 225), 16 atoms in the conventional cell
Cell: a = 6.440 Å
Sc ×8 at 0.7500 0.2500 0.7500; neighbours 4 Ru at 2.79 Å, 4 Pd at 2.79 Å, 6 Sc at 3.22 Å
Pd ×4 at 0.5000 0.5000 0.5000; neighbours 8 Sc at 2.79 Å, 6 Ru at 3.22 Å
Ru ×4 at 0.0000 0.0000 0.0000; neighbours 8 Sc at 2.79 Å, 6 Pd at 3.22 Å
Volume 66.8 Å³ per formula unit, formation energy -304 kJ/mol
Same arrangement of atoms: NbCo2In, Sc2OsNi, Nb2ReCo, CsK2Bi

## Relaxed crystal structures (±1.2 kcal/mol per atom)

### SmNi
Space group Cmcm (No. 63), 8 atoms in the conventional cell
Cell: a = 3.765 Å, b = 10.438 Å, c = 4.212 Å
Sm ×4; neighbours 7 Ni at 2.90–3.01 Å, 10 Sm at 3.59–4.21 Å
Ni ×4; neighbours 2 Ni at 2.59 Å, 7 Sm at 2.90–3.01 Å
Volume 41.4 Å³ per formula unit, formation energy -17 kcal/mol

### Dy4Ni3Bi8
Space group P-4m2 (No. 115), 15 atoms in the conventional cell
Cell: a = 4.453 Å, c = 18.479 Å
Dy ×2; neighbours 4 Ni at 3.07 Å, 9 Bi at 3.23–3.53 Å, 4 Dy at 4.45 Å
Dy ×2; neighbours 2 Ni at 3.04 Å, 9 Bi at 3.24–3.37 Å, 4 Dy at 4.45 Å
Ni ×1; neighbours 4 Bi at 2.63 Å, 4 Dy at 3.07 Å
Ni ×1; neighbours 4 Bi at 2.58 Å, 4 Dy at 3.04 Å
Ni ×1; neighbours 4 Bi at 2.63 Å, 4 Dy at 3.07 Å
Bi ×2; neighbours 2 Ni at 2.58 Å, 5 Dy at 3.24–3.36 Å
Bi ×2; neighbours 4 Ni at 2.63 Å, 5 Dy at 3.23–3.53 Å
Bi ×2; neighbours 4 Bi at 3.15 Å, 4 Dy at 3.36 Å
Bi ×2; neighbours 4 Bi at 3.15 Å, 4 Dy at 3.36–3.38 Å
Volume 366.4 Å³ per formula unit, formation energy -218 kcal/mol

### C15S4
Space group C2/c (No. 15), 304 atoms in the conventional cell
Cell: a = 20.562 Å, b = 20.967 Å, c = 10.269 Å, β = 110.54 °
C ×8; neighbours 3 C at 1.39–1.45 Å
C ×8; neighbours 3 C at 1.39–1.45 Å
C ×8; neighbours 3 C at 1.39–1.45 Å
C ×8; neighbours 3 C at 1.39–1.45 Å
C ×8; neighbours 3 C at 1.39–1.45 Å
C ×8; neighbours 3 C at 1.39–1.45 Å
C ×8; neighbours 3 C at 1.39–1.45 Å
C ×8; neighbours 3 C at 1.39–1.45 Å
C ×8; neighbours 3 C at 1.39–1.45 Å
C ×8; neighbours 3 C at 1.39–1.45 Å
C ×8; neighbours 3 C at 1.39–1.45 Å
C ×8; neighbours 3 C at 1.39–1.45 Å
C ×8; neighbours 3 C at 1.39–1.45 Å
C ×8; neighbours 3 C at 1.39–1.45 Å
C ×8; neighbours 3 C at 1.39–1.45 Å
C ×8; neighbours 3 C at 1.39–1.45 Å
C ×8; neighbours 3 C at 1.39–1.45 Å
C ×8; neighbours 3 C at 1.39–1.45 Å
C ×8; neighbours 3 C at 1.39–1.45 Å
C ×8; neighbours 3 C at 1.39–1.45 Å
C ×8; neighbours 3 C at 1.39–1.45 Å
C ×8; neighbours 3 C at 1.39–1.45 Å
C ×8; neighbours 3 C at 1.39–1.45 Å
C ×8; neighbours 3 C at 1.39–1.45 Å
C ×8; neighbours 3 C at 1.39–1.45 Å
C ×8; neighbours 3 C at 1.39–1.45 Å
C ×8; neighbours 3 C at 1.39–1.45 Å
C ×8; neighbours 3 C at 1.39–1.45 Å
C ×8; neighbours 3 C at 1.39–1.45 Å
C ×8; neighbours 3 C at 1.39–1.45 Å
S ×8; neighbours 2 S at 2.06 Å
S ×8; neighbours 2 S at 2.05 Å
S ×8; neighbours 2 S at 2.05 Å
S ×8; neighbours 2 S at 2.05 Å
S ×8; neighbours 2 S at 2.05 Å
S ×8; neighbours 2 S at 2.05 Å
S ×8; neighbours 2 S at 2.05 Å
S ×8; neighbours 2 S at 2.06 Å
Volume 259.1 Å³ per formula unit, formation energy 144 kcal/mol